# Relaxed crystal structures (calculated, machine-learned potential, ±1.2 kcal/mol per atom)

### K2HgYBr6
Space group Fm-3m (No. 225), 40 atoms in the conventional cell
Cell: a = 11.377 Å
K ×8 at 0.2500 0.2500 0.7500
Y ×4 at 0.5000 0.0000 0.5000
Hg ×4 at 0.0000 0.5000 0.0000
Br ×24 at 0.7419 0.5000 0.0000
Volume 368.2 Å³ per formula unit, formation energy -361 kcal/mol
Same arrangement of atoms: Rb2NaDyCl6, Rb2LiTaI6, Cs2NaCaCl6, Ba2PrBiO6

### Lu2Pd2In
Space group P4/mbm (No. 127), 10 atoms in the conventional cell
Cell: a = 7.564 Å, c = 3.556 Å
Lu ×4 at 0.1704 0.6704 0.5000
In ×2 at 0.5000 0.5000 0.0000
Pd ×4 at 0.1293 0.3707 0.0000
Volume 101.7 Å³ per formula unit, formation energy -108 kcal/mol
Same arrangement of atoms: Y2Cu2In, Yb2Au2In, Pu2Ni2In, Tb2Ni2In

### TmNi
Space group Pnma (No. 62), 8 atoms in the conventional cell
Cell: a = 6.859 Å, b = 4.136 Å, c = 5.354 Å
Tm ×4 at 0.6800 0.2500 0.6343
Ni ×4 at 0.5363 0.2500 0.1293
Volume 38.0 Å³ per formula unit, formation energy -21 kcal/mol

### CaMgV2O7
Space group P2_1/c (No. 14), 88 atoms in the conventional cell
Cell: a = 6.710 Å, b = 14.460 Å, c = 11.201 Å, β = 98.94 °
Ca ×4 at 0.1757 0.8697 0.5240
Ca ×4 at 0.4172 0.9926 0.2700
Mg ×4 at 0.4979 0.7466 0.7530
Mg ×4 at 0.8636 0.8248 0.9266
V ×4 at 0.9952 0.7975 0.2086
V ×4 at 0.9131 0.9874 0.1859
V ×4 at 0.6284 0.1336 0.0158
V ×4 at 0.6595 0.6288 0.0180
O ×4 at 0.7420 0.9807 0.5364
O ×4 at 0.5132 0.8560 0.6303
O ×4 at 0.5000 0.8585 0.3840
O ×4 at 0.8169 0.2889 0.5458
O ×4 at 0.5372 0.3657 0.3651
O ×4 at 0.4476 0.3433 0.6063
O ×4 at 0.1062 0.4414 0.6787
O ×4 at 0.7787 0.4797 0.7909
O ×4 at 0.7328 0.4748 0.5518
O ×4 at 0.0764 0.8951 0.2966
O ×4 at 0.8097 0.7509 0.2751
O ×4 at 0.8615 0.7037 0.0313
O ×4 at 0.1936 0.7289 0.2039
O ×4 at 0.9062 0.8774 0.0912
Volume 134.2 Å³ per formula unit, formation energy -714 kcal/mol

### CeEu3
Space group P6_3/mmc (No. 194), 8 atoms in the conventional cell
Cell: a = 7.855 Å, c = 6.326 Å
Ce ×2 at 0.6667 0.3333 0.2500
Eu ×6 at 0.3394 0.1697 0.7500
Volume 169.0 Å³ per formula unit, formation energy 10 kcal/mol
Same arrangement of atoms: MgPd3, Pm3Pr, Ba3Pm, CdSn3

### Sr4RhO6
Space group C2/c (No. 15), 44 atoms in the conventional cell
Cell: a = 9.639 Å, b = 9.620 Å, c = 6.880 Å, β = 90.35 °
Sr ×8 at 0.1850 0.5672 0.8823
Sr ×4 at 0.0000 0.1181 0.2500
Sr ×4 at 0.0000 0.2534 0.7500
Rh ×4 at 0.2500 0.7500 0.5000
O ×8 at 0.1365 0.0813 0.9295
O ×8 at 0.2425 0.3177 0.7145
O ×8 at 0.4267 0.1445 0.9408
Volume 159.5 Å³ per formula unit, formation energy -646 kcal/mol